## Crystal structures (computed, ±3 kJ/mol per atom)

Y11Ta5O28
Space group Pm (No. 6), 44 atoms in the conventional cell
Cell: a = 7.362 Å, b = 7.344 Å, c = 10.393 Å, β = 90.15 °
Y ×2 at 0.4814 0.2569 0.0042; neighbours 8 O at 2.25–3.12 Å
Y ×1 at 0.2601 0.5000 0.2717; neighbours 7 O at 2.21–2.41 Å
Y ×1 at 0.2369 0.0000 0.2439; neighbours 7 O at 2.18–2.51 Å
Y ×1 at 0.7255 0.5000 0.2671; neighbours 7 O at 2.20–2.38 Å
Y ×1 at 0.7599 0.0000 0.2327; neighbours 7 O at 2.20–2.45 Å
Y ×2 at 0.9952 0.7487 0.4974; neighbours 8 O at 2.27–2.57 Å
Y ×1 at 0.7683 0.5000 0.7562; neighbours 7 O at 2.15–2.57 Å
Y ×1 at 0.2419 0.5000 0.7556; neighbours 7 O at 2.18–2.56 Å
Y ×1 at 0.2679 0.0000 0.7353; neighbours 7 O at 2.26–2.35 Å
Ta ×2 at 0.0001 0.2487 0.9973; neighbours 6 O at 1.94–2.02 Å
Ta ×2 at 0.4927 0.7762 0.4871; neighbours 6 O at 1.97–2.19 Å
Ta ×1 at 0.7361 0.0000 0.7263; neighbours 7 O at 1.97–2.12 Å
O ×2 at 0.1936 0.2822 0.1223; neighbours 1 Ta at 1.94 Å, 3 Y at 2.28–2.46 Å
O ×2 at 0.7912 0.2827 0.1094; neighbours 1 Ta at 1.95 Å, 3 Y at 2.34–2.53 Å
O ×1 at 0.4903 0.5000 0.1353; neighbours 4 Y at 2.21–2.25 Å
O ×1 at 0.4923 0.0000 0.1233; neighbours 4 Y at 2.26 Å
O ×1 at 0.9897 0.5000 0.3673; neighbours 4 Y at 2.20–2.27 Å
O ×1 at 0.9940 0.0000 0.3641; neighbours 4 Y at 2.18–2.31 Å
O ×2 at 0.7062 0.7737 0.3736; neighbours 1 Ta at 1.97 Å, 3 Y at 2.25–2.49 Å
O ×2 at 0.2766 0.2343 0.3750; neighbours 1 Ta at 1.97 Å, 3 Y at 2.21–2.44 Å
O ×1 at 0.4992 0.5000 0.4299; neighbours 2 Ta at 2.11 Å, 2 Y at 2.38–2.41 Å
O ×1 at 0.5206 0.0000 0.5978; neighbours 3 Ta at 2.02–2.07 Å, 1 Y at 2.35 Å
O ×2 at 0.7087 0.2541 0.6306; neighbours 2 Ta at 2.12–2.19 Å, 2 Y at 2.27–2.53 Å
O ×2 at 0.2982 0.2667 0.6205; neighbours 1 Ta at 2.02 Å, 3 Y at 2.25–2.57 Å
O ×1 at 0.0017 0.5000 0.6326; neighbours 4 Y at 2.15–2.30 Å
O ×1 at 0.9820 0.0000 0.6393; neighbours 1 Ta at 2.02 Å, 3 Y at 2.33–2.36 Å
O ×1 at 0.5101 0.5000 0.8664; neighbours 4 Y at 2.22–2.30 Å
O ×1 at 0.5325 0.0000 0.8490; neighbours 1 Ta at 1.97 Å, 3 Y at 2.28–2.51 Å
O ×2 at 0.2175 0.2234 0.8797; neighbours 1 Ta at 2.02 Å, 3 Y at 2.26–2.41 Å
O ×2 at 0.8402 0.1860 0.8532; neighbours 2 Ta at 1.96–2.05 Å, 2 Y at 2.57–3.12 Å
O ×1 at 0.9881 0.5000 0.9236; neighbours 2 Ta at 2.00 Å, 2 Y at 2.37–2.56 Å
O ×1 at 0.9997 0.0000 0.0696; neighbours 2 Ta at 1.98 Å, 2 Y at 2.45–2.51 Å
Volume 561.9 Å³ per formula unit, formation energy -15685 kJ/mol

Nd3TaCl6O4
Space group P6_3/m (No. 176), 28 atoms in the conventional cell
Cell: a = 12.594 Å, c = 3.919 Å
Nd ×6 at 0.1136 0.3947 0.2500; neighbours 3 O at 2.33–3.15 Å, 7 Cl at 2.86–3.23 Å
Ta ×2 at 0.6667 0.3333 0.2500; neighbours 5 O at 1.88–1.96 Å
Cl ×6 at 0.3723 0.4444 0.2500; neighbours 4 Nd at 2.95–3.23 Å
Cl ×6 at 0.8975 0.1437 0.2500; neighbours 3 Nd at 2.86–2.97 Å
O ×6 at 0.6927 0.1984 0.2500; neighbours 1 Ta at 1.88 Å, 2 Nd at 2.33 Å
O ×2 at 0.3333 0.6667 0.2500; neighbours 2 Ta at 1.96 Å, 3 Nd at 3.15 Å
Volume 269.1 Å³ per formula unit, formation energy -4110 kJ/mol